Relaxed crystal structures (calculated, machine-learned potential, ±5 kJ/mol per atom)

Ta3Bi
Space group Pm-3m (No. 221), 4 atoms in the conventional cell
Cell: a = 4.232 Å
Ta ×3; neighbours 14 Ta at 2.99–4.23 Å, 4 Bi at 2.99 Å
Bi ×1; neighbours 12 Ta at 2.99 Å
Volume 75.8 Å³ per formula unit, formation energy 83 kJ/mol
Same arrangement of atoms: Gd3Al, Pa3Cd, Pm3Sn, Ce3Pm

Hf2IrNi
Space group Fm-3m (No. 225), 16 atoms in the conventional cell
Cell: a = 6.428 Å
Hf ×8; neighbours 4 Ir at 2.78 Å, 4 Ni at 2.78 Å, 6 Hf at 3.21 Å
Ni ×4; neighbours 8 Hf at 2.78 Å, 6 Ir at 3.21 Å
Ir ×4; neighbours 8 Hf at 2.78 Å, 6 Ni at 3.21 Å
Volume 66.4 Å³ per formula unit, formation energy -277 kJ/mol
Same arrangement of atoms: Rh2CuGe, ScRh2Ga, MnCo2Si, Sc2PdAu

---

Relaxed crystal structure (±0.03 eV/atom)

### Na3FeCAsO7
Space group P2_1/m (No. 11), 26 atoms in the conventional cell
Cell: a = 5.151 Å, b = 6.712 Å, c = 9.078 Å, β = 90.69 °
Na ×2 at 0.7672 0.2500 0.9201
Na ×4 at 0.2478 0.0003 0.7446
Fe ×2 at 0.7810 0.7500 0.6549
As ×2 at 0.6957 0.2500 0.5855
C ×2 at 0.7227 0.7500 0.9439
O ×2 at 0.2907 0.2500 0.9152
O ×2 at 0.9456 0.7500 0.8806
O ×2 at 0.5153 0.7500 0.8635
O ×2 at 0.3700 0.2500 0.5610
O ×2 at 0.1642 0.7500 0.5792
O ×4 at 0.7771 0.0529 0.6921
Volume 156.9 Å³ per formula unit, formation energy -1.870 eV/atom